# Relaxed crystal structure (calculated, ±0.7 kcal/mol per atom)

CuGaBr4
Space group P-42c (No. 112), 12 atoms in the conventional cell
Cell: a = 5.629 Å, c = 10.627 Å
Ga ×2 at 0.5000 0.0000 0.2500; neighbours 4 Br at 2.34 Å
Cu ×2 at 0.5000 0.5000 0.0000; neighbours 4 Br at 2.45 Å
Br ×8 at 0.7505 0.7657 0.1262; neighbours 1 Ga at 2.34 Å, 1 Cu at 2.45 Å
Volume 168.4 Å³ per formula unit, formation energy -119 kcal/mol
Same arrangement of atoms: CuGaCl4

---

AgCSO3F3
Space group R-3 (No. 148), 54 atoms in the conventional cell
Cell: a = 5.297 Å, c = 32.000 Å
Ag ×6 at 0.3333 0.6667 0.0033; neighbours 6 O at 2.45–2.50 Å
C ×6 at 0.6667 0.3333 0.2182; neighbours 3 F at 1.32 Å, 1 S at 1.83 Å
S ×6 at 0.6667 0.3333 0.2755; neighbours 3 O at 1.45 Å, 1 C at 1.83 Å
O ×18 at 0.6809 0.0753 0.2867; neighbours 1 S at 1.45 Å, 2 Ag at 2.45–2.50 Å
F ×18 at 0.6389 0.5536 0.2044; neighbours 1 C at 1.32 Å
Volume 129.6 Å³ per formula unit, formation energy -282 kcal/mol